## Crystal structure (calculated, ±3 kJ/mol per atom)

### Li3Mn3O8
Space group C2 (No. 5), 112 atoms in the conventional cell
Cell: a = 11.568 Å, b = 11.609 Å, c = 8.051 Å, β = 91.33 °
Li ×2; neighbours 6 O at 2.10–2.28 Å
Li ×4; neighbours 5 O at 1.93–2.32 Å
Li ×4; neighbours 4 O at 1.82–2.00 Å
Li ×4; neighbours 4 O at 1.85–2.02 Å
Li ×4; neighbours 4 O at 1.92–2.02 Å
Li ×4; neighbours 4 O at 1.84–1.98 Å
Li ×2; neighbours 6 O at 2.03–2.10 Å
Mn ×2; neighbours 6 O at 1.88–1.92 Å
Mn ×4; neighbours 6 O at 1.72–2.00 Å
Mn ×4; neighbours 6 O at 1.83–1.96 Å
Mn ×4; neighbours 6 O at 1.83–1.95 Å, 1 Mn at 2.80 Å
Mn ×4; neighbours 6 O at 1.84–1.90 Å, 1 Mn at 2.80 Å
Mn ×4; neighbours 6 O at 1.84–1.97 Å
Mn ×2; neighbours 6 O at 1.79–2.00 Å
O ×4; neighbours 2 Mn at 1.84–1.88 Å, 2 Li at 1.91–1.93 Å
O ×4; neighbours 3 Mn at 1.92–1.96 Å, 1 Li at 1.98 Å
O ×4; neighbours 2 Mn at 1.83–1.95 Å, 3 Li at 2.00–2.28 Å
O ×4; neighbours 2 Mn at 1.85–1.87 Å, 2 Li at 1.93–2.10 Å
O ×4; neighbours 2 Mn at 1.72–1.96 Å, 1 Li at 2.02 Å
O ×4; neighbours 2 Mn at 1.83–1.88 Å, 1 Li at 1.95 Å
O ×4; neighbours 3 Mn at 1.90–2.00 Å, 1 Li at 1.97 Å
O ×4; neighbours 2 Li at 1.82–2.03 Å, 2 Mn at 1.84 Å
O ×4; neighbours 2 Mn at 1.83–1.89 Å, 2 Li at 1.92–2.10 Å
O ×4; neighbours 3 Mn at 1.94–1.97 Å, 2 Li at 1.99–2.32 Å
O ×4; neighbours 2 Mn at 1.81–1.84 Å, 1 Li at 1.85 Å
O ×4; neighbours 2 Mn at 1.84–1.90 Å, 2 Li at 1.97–2.08 Å
O ×4; neighbours 2 Mn at 1.83–1.88 Å, 2 Li at 1.84–2.10 Å
O ×4; neighbours 2 Mn at 1.84–1.88 Å, 2 Li at 1.92–2.10 Å
O ×4; neighbours 2 Mn at 1.79–1.94 Å, 2 Li at 1.98–2.02 Å
O ×4; neighbours 3 Mn at 1.90–2.00 Å, 1 Li at 1.93 Å
Volume 135.1 Å³ per formula unit, formation energy -2606 kJ/mol